Relaxed crystal structure (computed, machine-learned potential, ±1.2 kcal/mol per atom)

CeCr2Si2
Space group I4/mmm (No. 139), 10 atoms in the conventional cell
Cell: a = 3.968 Å, c = 10.723 Å
Ce ×2 at 0.5000 0.5000 0.5000
Cr ×4 at 0.0000 0.5000 0.2500
Si ×4 at 0.0000 0.0000 0.3838
Volume 84.4 Å³ per formula unit, formation energy -54 kcal/mol
Same arrangement of atoms: ErCu2Si2, YbZn2Ge2, UCr2Si2, ZrNi2Si2